## Relaxed crystal structure (calculated, from a machine-learned potential, ±0.15 kcal/mol per atom)

### S
Space group C2/c (No. 15), 8 atoms in the conventional cell
Cell: a = 5.332 Å, b = 7.522 Å, c = 5.221 Å, β = 115.08 °
S ×8 at 0.7079 0.8506 0.3400; neighbours 2 S at 2.01–2.16 Å
Volume 23.7 Å³ per formula unit, formation energy 2 kcal/mol